Relaxed crystal structures (calculated, ±0.05 eV per atom)

NbPCl6O2
Space group P2_1/c (No. 14), 160 atoms in the conventional cell
Cell: a = 16.800 Å, b = 16.824 Å, c = 14.206 Å, β = 93.35 °
Nb ×4 at 0.8475 0.5072 0.5445; neighbours 3 O at 1.76–2.21 Å, 3 Cl at 2.32–2.36 Å
Nb ×4 at 0.9595 0.3871 0.3657; neighbours 3 O at 1.76–2.22 Å, 3 Cl at 2.32–2.36 Å
Nb ×4 at 0.6526 0.9813 0.5646; neighbours 3 O at 1.76–2.23 Å, 3 Cl at 2.31–2.36 Å
Nb ×4 at 0.5517 0.0606 0.3337; neighbours 3 O at 1.77–2.25 Å, 3 Cl at 2.31–2.35 Å
P ×4 at 0.6771 0.3903 0.4569; neighbours 1 O at 1.47 Å, 3 Cl at 1.95–1.97 Å
P ×4 at 0.1045 0.2698 0.2570; neighbours 1 O at 1.47 Å, 3 Cl at 1.95–1.97 Å
P ×4 at 0.8429 0.0296 0.4768; neighbours 1 O at 1.47 Å, 3 Cl at 1.95–1.98 Å
P ×4 at 0.4365 0.1770 0.1663; neighbours 1 O at 1.47 Å, 3 Cl at 1.96 Å
Cl ×4 at 0.8197 0.5980 0.4231; neighbours 1 Nb at 2.33 Å
Cl ×4 at 0.8614 0.3889 0.6325; neighbours 1 Nb at 2.36 Å
Cl ×4 at 0.7632 0.5651 0.6488; neighbours 1 Nb at 2.32 Å
Cl ×4 at 0.6999 0.2855 0.5113; neighbours 1 P at 1.96 Å
Cl ×4 at 0.6607 0.3753 0.3209; neighbours 1 P at 1.95 Å
Cl ×4 at 0.5732 0.4232 0.5019; neighbours 1 P at 1.97 Å
Cl ×4 at 0.0023 0.2872 0.4735; neighbours 1 Nb at 2.36 Å
Cl ×4 at 0.9540 0.4828 0.2464; neighbours 1 Nb at 2.34 Å
Cl ×4 at 0.8686 0.3037 0.2866; neighbours 1 Nb at 2.32 Å
Cl ×4 at 0.1798 0.2354 0.3605; neighbours 1 P at 1.97 Å
Cl ×4 at 0.1702 0.2964 0.1512; neighbours 1 P at 1.97 Å
Cl ×4 at 0.0415 0.1763 0.2204; neighbours 1 P at 1.95 Å
Cl ×4 at 0.6658 0.8564 0.4929; neighbours 1 Nb at 2.35 Å
Cl ×4 at 0.6575 0.1186 0.5980; neighbours 1 Nb at 2.36 Å
Cl ×4 at 0.7418 0.9535 0.6904; neighbours 1 Nb at 2.31 Å
Cl ×4 at 0.9121 0.9405 0.5205; neighbours 1 P at 1.98 Å
Cl ×4 at 0.8694 0.0522 0.3474; neighbours 1 P at 1.95 Å
Cl ×4 at 0.8766 0.1227 0.5520; neighbours 1 P at 1.96 Å
Cl ×4 at 0.5296 0.1879 0.3959; neighbours 1 Nb at 2.35 Å
Cl ×4 at 0.5358 0.9421 0.2493; neighbours 1 Nb at 2.33 Å
Cl ×4 at 0.6607 0.1029 0.2562; neighbours 1 Nb at 2.31 Å
Cl ×4 at 0.5136 0.2587 0.1353; neighbours 1 P at 1.96 Å
Cl ×4 at 0.3584 0.2302 0.2422; neighbours 1 P at 1.96 Å
Cl ×4 at 0.3787 0.1470 0.0471; neighbours 1 P at 1.97 Å
O ×4 at 0.7386 0.4497 0.4815; neighbours 1 P at 1.47 Å, 1 Nb at 2.21 Å
O ×4 at 0.0546 0.3380 0.2803; neighbours 1 P at 1.47 Å, 1 Nb at 2.22 Å
O ×4 at 0.0613 0.4489 0.4160; neighbours 2 Nb at 1.76–2.09 Å
O ×4 at 0.8973 0.4377 0.4414; neighbours 2 Nb at 1.76–2.09 Å
O ×4 at 0.7581 0.0104 0.4824; neighbours 1 P at 1.47 Å, 1 Nb at 2.23 Å
O ×4 at 0.4733 0.1065 0.2122; neighbours 1 P at 1.47 Å, 1 Nb at 2.25 Å
O ×4 at 0.4375 0.0377 0.3823; neighbours 2 Nb at 1.76–2.11 Å
O ×4 at 0.5995 0.0193 0.4365; neighbours 2 Nb at 1.77–2.08 Å
Volume 250.5 Å³ per formula unit, formation energy -15.74 eV per formula unit

DyMo6Se8
Space group R-3 (No. 148), 45 atoms in the conventional cell
Cell: a = 9.352 Å, c = 11.789 Å
Dy ×3 at 0.3333 0.6667 0.6667; neighbours 8 Se at 2.80–3.03 Å
Mo ×18 at 0.6861 0.1791 0.7384; neighbours 5 Se at 2.51–2.71 Å, 4 Mo at 2.67–2.72 Å
Se ×6 at 0.6667 0.3333 0.5707; neighbours 3 Mo at 2.51 Å, 1 Dy at 2.80 Å
Se ×18 at 0.6189 0.6284 0.7504; neighbours 4 Mo at 2.56–2.71 Å, 1 Dy at 3.03 Å
Volume 297.6 Å³ per formula unit, formation energy -12.56 eV per formula unit

PrCo5P3
Space group Pnma (No. 62), 36 atoms in the conventional cell
Cell: a = 11.824 Å, b = 3.687 Å, c = 10.392 Å
Pr ×4 at 0.7027 0.7500 0.5841; neighbours 8 P at 2.84–3.77 Å, 12 Co at 2.92–3.64 Å, 2 Pr at 3.69 Å
Co ×4 at 0.9890 0.7500 0.7124; neighbours 5 P at 2.22–2.57 Å, 8 Co at 2.62–2.79 Å, 2 Pr at 3.29–3.64 Å
Co ×4 at 0.4892 0.7500 0.4055; neighbours 4 P at 2.32–2.36 Å, 5 Co at 2.56–2.74 Å, 3 Pr at 2.92–3.13 Å
Co ×4 at 0.1757 0.7500 0.2197; neighbours 4 P at 2.20–2.34 Å, 5 Co at 2.56–2.77 Å, 3 Pr at 3.10–3.17 Å
Co ×4 at 0.6966 0.7500 0.8833; neighbours 4 P at 2.30–2.32 Å, 5 Co at 2.56–2.65 Å, 3 Pr at 3.03–3.11 Å
Co ×4 at 0.9330 0.7500 0.4684; neighbours 4 P at 2.15–2.25 Å, 7 Co at 2.52–2.79 Å, 1 Pr at 2.98 Å
P ×4 at 0.1105 0.7500 0.4177; neighbours 7 Co at 2.16–2.57 Å, 2 Pr at 2.88 Å
P ×4 at 0.8698 0.7500 0.2749; neighbours 7 Co at 2.15–2.49 Å, 3 Pr at 2.84–3.77 Å
P ×4 at 0.3922 0.7500 0.6040; neighbours 7 Co at 2.22–2.36 Å, 3 Pr at 2.91–3.68 Å
Volume 113.3 Å³ per formula unit, formation energy -7.29 eV per formula unit